Polymorphs of RbTmI3 (calculated, machine-learned potential, ±3 kJ/mol)

a) Pnma, 203.7 Å³ per formula unit, relative energy 0.0 kJ/mol; a = 10.299 Å, b = 4.649 Å, c = 17.014 Å
   Rb (0.930, 0.750, 0.676): 9 I at 3.73–4.35 Å
   Tm (0.668, 0.750, 0.444): 6 I at 3.05–3.17 Å
   I (0.523, 0.750, 0.608): 3 Tm at 3.16 Å, 2 Rb at 3.80–4.35 Å
   I (0.661, 0.750, 0.011): 2 Tm at 3.13 Å, 3 Rb at 3.77–3.98 Å
   I (0.796, 0.750, 0.282): 1 Tm at 3.05 Å, 4 Rb at 3.73 Å
b) Pnma, 212.0 Å³ per formula unit, relative energy 5.0 kJ/mol; a = 8.734 Å, b = 11.912 Å, c = 8.150 Å
   Rb (0.911, 0.750, 0.534): 8 I at 3.60–4.11 Å
   Tm (0.500, 0.500, 0.500): 6 I at 3.11–3.14 Å
   I (0.693, 0.551, 0.815): 2 Tm at 3.13 Å, 3 Rb at 3.63–4.11 Å
   I (0.021, 0.750, 0.107): 2 Tm at 3.11 Å, 2 Rb at 3.60 Å

Polymorphs of RbTmW2O8 (±1.9 kcal/mol)

A) P2_1/c, 174.7 Å³ per formula unit, relative energy 0.0 kcal/mol
   Rb: 10 O at 2.76–3.56 Å
   Tm: 8 O at 2.21–2.75 Å
   W: 6 O at 1.72–2.65 Å
   O: 1 to 3 W at 1.72–2.65 Å, 0 to 2 Tm at 2.21–2.75 Å, 0 to 3 Rb at 2.76–3.56 Å

B) P-3m1, 231.3 Å³ per formula unit, relative energy 15.7 kcal/mol
   Rb: 12 O at 2.98–3.43 Å
   Tm: 6 O at 2.21 Å
   W: 4 O at 1.74–1.79 Å
   O: 1 W at 1.74–1.79 Å, 0 to 1 Tm at 2.21 Å, 1 to 3 Rb at 2.98–3.43 Å

Polymorphs of RbVBr3 (±0.8 kcal/mol)

A) P-3c1, 146.7 Å³ per formula unit, relative energy 0.0 kcal/mol; a = 12.722 Å, c = 6.280 Å
   Rb (0.000, 0.333, 0.750): 12 Br at 3.65–3.97 Å
   V (0.333, 0.667, 0.531): 6 Br at 2.62 Å
   V (0.000, 0.000, 0.000): 6 Br at 2.62 Å
   Br (0.831, 0.498, 0.719): 2 V at 2.62 Å, 4 Rb at 3.65–3.97 Å
   Br (0.165, 0.000, 0.250): 2 V at 2.62 Å, 4 Rb at 3.67–3.80 Å
B) P6_3cm, 146.8 Å³ per formula unit, relative energy 0.0 kcal/mol; a = 12.717 Å, c = 6.290 Å
   Rb (0.334, 0.000, 0.780): 12 Br at 3.58–4.05 Å
   V (0.000, 0.000, 0.485): 6 Br at 2.62 Å
   V (0.667, 0.333, 0.554): 6 Br at 2.62 Å
   Br (0.333, 0.831, 0.305): 2 V at 2.62 Å, 4 Rb at 3.67–3.93 Å
   Br (0.165, 0.165, 0.735): 2 V at 2.62 Å, 4 Rb at 3.58–4.05 Å
C) P6_3/mmc, 146.0 Å³ per formula unit, relative energy 0.1 kcal/mol; a = 7.340 Å, c = 6.259 Å
   Rb (0.667, 0.333, 0.250): 12 Br at 3.67–3.79 Å
   V (0.000, 0.000, 0.000): 6 Br at 2.62 Å
   Br (0.165, 0.330, 0.250): 2 V at 2.62 Å, 4 Rb at 3.67–3.79 Å

Polymorphs of RbVO3 (±7 meV/atom)

1) Pbcm, 84.0 Å³ per formula unit, energy above the lowest 0 meV/atom; a = 5.227 Å, b = 11.265 Å, c = 5.708 Å
   Rb (0.931, 0.398, 0.750): 10 O at 2.88–3.44 Å
   V (0.464, 0.165, 0.750): 4 O at 1.64–1.81 Å
   O (0.429, 0.750, 0.500): 2 V at 1.81 Å, 2 Rb at 2.89 Å
   O (0.596, 0.033, 0.750): 1 V at 1.64 Å, 4 Rb at 2.90–3.44 Å
   O (0.850, 0.651, 0.750): 1 V at 1.65 Å, 4 Rb at 2.88–3.12 Å
2) Amm2, 75.7 Å³ per formula unit, energy above the lowest 52 meV/atom; a = 3.289 Å, b = 6.735 Å, c = 6.836 Å
   Rb (0.500, 0.500, 0.037): 11 O at 2.84–3.42 Å
   V (0.000, 0.500, 0.572): 4 O at 1.64–1.84 Å
   O (0.000, 0.306, 0.719): 1 V at 1.64 Å, 4 Rb at 2.92–3.02 Å
   O (0.500, 0.500, 0.453): 2 V at 1.84 Å, 3 Rb at 2.84–3.42 Å

Polymorphs of RbVP2O8

a) P-1, 155.6 Å³ per formula unit, energy above the lowest 117 meV/atom; a = 7.277 Å, b = 8.619 Å, c = 9.213 Å, α = 64.7 °, β = 67.7 °, γ = 67.6 °
   Rb: 11 to 12 O at 2.72–3.72 Å
   V: 6 O at 1.78–1.93 Å
   P: 4 O at 1.47–1.59 Å
   O: 1 P at 1.47–1.59 Å, 0 to 1 V at 1.78–1.93 Å, 0 to 3 Rb at 2.72–3.72 Å

b) P2_1/c, 168.4 Å³ per formula unit, energy above the lowest 0 meV/atom; a = 4.665 Å, b = 8.985 Å, c = 16.107 Å, β = 93.6 °
   Rb: 9 O at 2.79–3.46 Å
   V: 6 O at 1.58–2.22 Å
   P: 4 O at 1.47–1.62 Å
   O: 0 to 2 P at 1.47–1.62 Å, 0 to 1 V at 1.58–2.22 Å, 0 to 3 Rb at 2.79–3.46 Å

c) P2_1/c, 150.4 Å³ per formula unit, energy above the lowest 107 meV/atom; a = 5.057 Å, b = 8.512 Å, c = 13.992 Å, β = 92.3 °
   Rb: 14 O at 2.73–3.74 Å
   V: 6 O at 1.74–1.90 Å
   P: 4 O at 1.47–1.61 Å
   O: 1 P at 1.47–1.61 Å, 0 to 1 V at 1.74–1.90 Å, 1 to 3 Rb at 2.73–3.74 Å

Polymorphs of RbW4O12

1) P-31m, 238.5 Å³ per formula unit, relative energy 0 meV/atom
   Rb: 18 O at 3.03–3.74 Å
   W: 6 O at 1.80–2.05 Å
   O: 2 W at 1.80–2.05 Å, 0 to 2 Rb at 3.03–3.74 Å

2) P-1, 239.7 Å³ per formula unit, relative energy 0 meV/atom
   Rb: 15 to 18 O at 3.03–3.71 Å
   W: 6 O at 1.81–2.05 Å
   O: 2 W at 1.81–2.05 Å, 0 to 2 Rb at 3.03–3.71 Å